Relaxed crystal structures (calculated, ±0.05 eV per atom)

Rb5FeO4
Space group Pmmn (No. 59), 20 atoms in the conventional cell, origin choice 2
Cell: a = 7.814 Å, b = 8.626 Å, c = 6.531 Å
Rb ×2 at 0.2500 0.7500 0.3667
Rb ×8 at 0.9841 0.9401 0.7655
Fe ×2 at 0.7500 0.7500 0.2885
O ×4 at 0.7500 0.9376 0.4488
O ×4 at 0.9565 0.7500 0.1288
Volume 220.1 Å³ per formula unit, formation energy -14.29 eV per formula unit

DyAg3
Space group I4/mmm (No. 139), 8 atoms in the conventional cell
Cell: a = 4.438 Å, c = 8.009 Å
Dy ×2 at 0.0000 0.0000 0.0000
Ag ×4 at 0.0000 0.5000 0.2500
Ag ×2 at 0.5000 0.5000 0.0000
Volume 78.9 Å³ per formula unit, formation energy -0.74 eV per formula unit

Cd4P2I3
Space group Pbca (No. 61), 72 atoms in the conventional cell
Cell: a = 12.540 Å, b = 12.884 Å, c = 12.647 Å
Cd ×8 at 0.2975 0.0890 0.9210
Cd ×8 at 0.0877 0.0631 0.7083
Cd ×8 at 0.0950 0.9841 0.0720
Cd ×8 at 0.4598 0.7856 0.9285
P ×8 at 0.0543 0.5468 0.0486
P ×8 at 0.5954 0.1027 0.5970
I ×8 at 0.1839 0.4220 0.7541
I ×8 at 0.7469 0.6802 0.9284
I ×8 at 0.5636 0.7460 0.6754
Volume 255.4 Å³ per formula unit, formation energy -3.80 eV per formula unit

AgCoC4O4
Space group C2/m (No. 12), 80 atoms in the conventional cell
Cell: a = 11.722 Å, b = 17.495 Å, c = 6.220 Å, β = 96.45 °
Co ×4 at 0.5000 0.7948 0.5000
Co ×4 at 0.2253 0.0000 0.7183
Ag ×8 at 0.6122 0.0839 0.4093
C ×4 at 0.1891 0.0000 0.4313
C ×8 at 0.4234 0.1760 0.2487
C ×4 at 0.6625 0.0000 0.0647
C ×8 at 0.8532 0.0823 0.2041
C ×8 at 0.3968 0.7323 0.6018
O ×8 at 0.3737 0.8328 0.0808
O ×4 at 0.3972 0.0000 0.0954
O ×8 at 0.3336 0.6902 0.6638
O ×8 at 0.5967 0.6335 0.8487
O ×4 at 0.8468 0.0000 0.7480
Volume 158.4 Å³ per formula unit, formation energy -6.33 eV per formula unit

CoTi2P2O10
Space group P2_1/c (No. 14), 30 atoms in the conventional cell
Cell: a = 7.334 Å, b = 7.333 Å, c = 7.338 Å, β = 119.56 °
Ti ×4 at 0.7668 0.2217 0.2960
Co ×2 at 0.5000 0.0000 0.5000
P ×4 at 0.7452 0.8768 0.9964
O ×4 at 0.7362 0.3415 0.0046
O ×4 at 0.9398 0.7595 0.0729
O ×4 at 0.2792 0.5042 0.6812
O ×4 at 0.5543 0.7500 0.9077
O ×4 at 0.7577 0.9891 0.1770
Volume 171.7 Å³ per formula unit, formation energy -40.83 eV per formula unit

Na2WO4
Space group Fd-3m (No. 227), 56 atoms in the conventional cell, origin choice 2
Cell: a = 9.072 Å
Na ×16 at 0.0000 0.7500 0.7500
W ×8 at 0.1250 0.1250 0.6250
O ×32 at 0.2384 0.0116 0.5116
Volume 93.3 Å³ per formula unit, formation energy -16.13 eV per formula unit

CaHoV2O6
Space group Pc (No. 7), 20 atoms in the conventional cell
Cell: a = 5.275 Å, b = 5.486 Å, c = 9.127 Å, β = 124.76 °
Ca ×2 at 0.2643 0.6968 0.7513
Ho ×2 at 0.7311 0.1858 0.7492
V ×2 at 0.0010 0.7466 0.9997
V ×2 at 0.4992 0.7463 0.5001
O ×2 at 0.1389 0.7249 0.2400
O ×2 at 0.7549 0.4465 0.9481
O ×2 at 0.3555 0.4467 0.5498
O ×2 at 0.6595 0.9596 0.9546
O ×2 at 0.2537 0.9589 0.5472
O ×2 at 0.8419 0.2231 0.2600
Volume 108.5 Å³ per formula unit, formation energy -31.37 eV per formula unit

KZr6NCl15
Space group Pmma (No. 51), 92 atoms in the conventional cell
Cell: a = 18.290 Å, b = 13.751 Å, c = 9.569 Å
K ×4 at 0.2500 0.7482 0.8343
Zr ×2 at 0.2500 0.0000 0.1152
Zr ×4 at 0.8867 0.5000 0.0816
Zr ×8 at 0.3374 0.8838 0.3434
Zr ×2 at 0.2500 0.0000 0.5737
Zr ×8 at 0.4708 0.6155 0.1578
N ×2 at 0.5000 0.5000 0.0000
N ×2 at 0.2500 0.0000 0.3446
Cl ×2 at 0.2500 0.5000 0.8168
Cl ×2 at 0.2500 0.0000 0.8437
Cl ×4 at 0.4439 0.0000 0.3420
Cl ×4 at 0.5000 0.7565 0.0000
Cl ×4 at 0.2500 0.7421 0.3521
Cl ×8 at 0.4386 0.7494 0.3432
Cl ×8 at 0.3389 0.6269 0.0837
Cl ×8 at 0.3465 0.8724 0.0803
Cl ×4 at 0.4335 0.5000 0.3492
Cl ×8 at 0.3482 0.8714 0.6071
Cl ×8 at 0.9029 0.6300 0.2662
Volume 601.7 Å³ per formula unit, formation energy -47.52 eV per formula unit

---

Relaxed crystal structures (±0.07 eV per atom)

### Nd2TlIn
Space group Fm-3m (No. 225), 16 atoms in the conventional cell
Cell: a = 7.655 Å
Nd ×8 at 0.2500 0.7500 0.7500; neighbours 4 In at 3.31 Å, 4 Tl at 3.31 Å, 6 Nd at 3.83 Å
Tl ×4 at 0.0000 0.0000 0.0000; neighbours 8 Nd at 3.31 Å
In ×4 at 0.0000 0.5000 0.0000; neighbours 8 Nd at 3.31 Å
Volume 112.2 Å³ per formula unit, formation energy -2.37 eV per formula unit

### NpSc3
Space group I4/mmm (No. 139), 8 atoms in the conventional cell
Cell: a = 4.752 Å, c = 8.786 Å
Np ×2 at 0.5000 0.5000 0.5000; neighbours 14 Sc at 3.24–4.39 Å
Sc ×4 at 0.5000 0.0000 0.7500; neighbours 4 Np at 3.24 Å, 8 Sc at 3.24–3.36 Å
Sc ×2 at 0.5000 0.5000 0.0000; neighbours 8 Sc at 3.24 Å, 6 Np at 3.36–4.39 Å
Volume 99.2 Å³ per formula unit, formation energy 0.67 eV per formula unit